Polymorphs of Sr6MgW4O18 (computed, from a machine-learned potential, ±4 kcal/mol)

A) P-1, 412.1 Å³ per formula unit, relative energy 45.3 kcal/mol
   Sr: 8 to 9 O at 2.44–3.34 Å
   Mg: 6 O at 2.03–2.13 Å
   W: 6 O at 1.80–2.15 Å, 1 W at 2.69 Å
   O: 1 to 2 W at 1.80–2.15 Å, 0 to 1 Mg at 2.03–2.13 Å, 2 to 4 Sr at 2.44–3.34 Å
B) P1, 407.4 Å³ per formula unit, relative energy 0.0 kcal/mol
   Sr: 7 to 10 O at 2.33–3.28 Å
   Mg: 6 O at 1.99–2.26 Å
   W: 6 O at 1.77–2.20 Å, 0 to 1 W at 2.57 Å
   O: 1 to 2 W at 1.77–2.20 Å, 2 to 4 Sr at 2.33–3.28 Å, 0 to 1 Mg at 1.99–2.26 Å
C) P1, 452.6 Å³ per formula unit, relative energy 80.3 kcal/mol
   Sr: 6 to 8 O at 2.37–3.36 Å
   Mg: 4 O at 1.89–2.34 Å
   W: 5 to 6 O at 1.74–2.51 Å, 0 to 1 W at 2.49 Å
   O: 0 to 2 W at 1.74–2.51 Å, 1 to 4 Sr at 2.37–3.36 Å, 0 to 1 Mg at 1.89–2.34 Å

* * *

Polymorphs of Sr6Rh5O15 (±17 kJ/mol)

a) C2, 345.7 Å³ per formula unit, energy above the lowest 0.0 kJ/mol
   Sr: 8 to 10 O at 2.44–3.38 Å
   Rh: 6 O at 1.99–2.08 Å, 0 to 2 Rh at 2.45–2.53 Å
   O: 2 Rh at 1.99–2.08 Å, 3 to 4 Sr at 2.44–3.38 Å
b) C2, 345.6 Å³ per formula unit, energy above the lowest 2.0 kJ/mol
   Sr: 10 O at 2.44–3.38 Å
   Rh: 6 O at 1.99–2.07 Å, 0 to 2 Rh at 2.46–2.52 Å
   O: 2 Rh at 1.99–2.07 Å, 4 Sr at 2.44–3.38 Å

* * *

Polymorphs of Sr8MgP4I4O16 (±5 kcal/mol)

a) P1, 653.6 Å³ per formula unit, relative energy 10.6 kcal/mol; a = 8.623 Å, b = 8.881 Å, c = 9.556 Å, α = 88.1 °, β = 63.3 °, γ = 89.4 °
   Sr: 5 to 7 O at 2.44–3.11 Å, 1 to 4 I at 3.29–4.03 Å
   Mg: 1 O at 2.23 Å, 1 I at 3.40 Å
   P: 4 O at 1.52–1.57 Å
   I: 4 to 5 Sr at 3.29–4.03 Å, 0 to 1 Mg at 3.40 Å
   O: 1 P at 1.52–1.57 Å, 3 Sr at 2.44–3.11 Å, 0 to 1 Mg at 2.23 Å
b) P-1, 659.5 Å³ per formula unit, relative energy 0.0 kcal/mol; a = 8.488 Å, b = 8.916 Å, c = 9.659 Å, α = 89.8 °, β = 64.4 °, γ = 89.6 °
   Sr: 5 to 7 O at 2.46–2.82 Å, 1 to 3 I at 3.25–3.79 Å
   Mg: 2 I at 3.32 Å
   P: 4 O at 1.53–1.55 Å
   I: 4 Sr at 3.25–3.79 Å, 0 to 1 Mg at 3.32 Å
   O: 1 P at 1.53–1.55 Å, 3 Sr at 2.46–2.82 Å
c) P1, 678.0 Å³ per formula unit, relative energy 25.1 kcal/mol; a = 8.537 Å, b = 9.273 Å, c = 9.625 Å, α = 62.9 °, β = 89.4 °, γ = 89.0 °
   Sr: 3 to 7 O at 2.40–3.18 Å, 2 to 3 I at 3.25–4.23 Å
   Mg: 2 O at 2.03 Å
   P: 4 O at 1.52–1.57 Å
   I: 4 to 5 Sr at 3.25–4.23 Å
   O: 1 P at 1.52–1.57 Å, 2 to 3 Sr at 2.40–3.18 Å, 0 to 1 Mg at 2.03 Å